Ternary oxides from Fe2O3 and oxides of group 13 (calculated, machine-learned potential, ±0.08 eV)

| element | reaction | energy per formula unit of product (eV) |
| --- | --- | --- |
| B | B2O3 + Fe2O3 -> 2 FeBO3 | -0.07 |
| Al | Al2O3 + Fe2O3 -> 2 AlFeO3 | 0.14 |
| Ga | Ga2O3 + Fe2O3 -> 2 GaFeO3 | 0.05 |
| In | In2O3 + Fe2O3 -> 2 InFeO3 | 0.02 |
| Tl | Tl2O3 + Fe2O3 -> 2 TlFeO3 | 0.12 |


Crystal structures (±0.03 eV/atom)

### FeOF
Space group Pm (No. 6), 18 atoms in the conventional cell
Cell: a = 4.617 Å, b = 3.038 Å, c = 13.828 Å, β = 90.01 °
Fe ×1 at 0.9714 0.5000 0.0062; neighbours 2 O at 1.88 Å, 4 F at 1.97–2.08 Å
Fe ×1 at 0.9727 0.5000 0.6734; neighbours 4 O at 1.90–1.94 Å, 2 F at 2.13 Å
Fe ×1 at 0.9684 0.5000 0.3393; neighbours 3 O at 1.88–1.91 Å, 3 F at 2.03–2.13 Å
Fe ×1 at 0.4785 0.0000 0.8135; neighbours 3 O at 1.86 Å, 3 F at 2.13–2.16 Å
Fe ×1 at 0.5467 0.0000 0.5060; neighbours 3 O at 1.88–1.91 Å, 3 F at 2.04–2.13 Å
Fe ×1 at 0.5466 0.0000 0.1726; neighbours 3 O at 1.88–1.92 Å, 3 F at 2.03–2.14 Å
O ×1 at 0.8026 0.0000 0.7337; neighbours 3 Fe at 1.86–1.90 Å
O ×1 at 0.8096 0.0000 0.3992; neighbours 3 Fe at 1.88–1.91 Å
O ×1 at 0.7999 0.0000 0.0627; neighbours 3 Fe at 1.88–1.92 Å
O ×1 at 0.7084 0.5000 0.2314; neighbours 3 Fe at 1.88–1.91 Å
O ×1 at 0.7006 0.5000 0.5671; neighbours 3 Fe at 1.88–1.93 Å
O ×1 at 0.2918 0.5000 0.7652; neighbours 3 Fe at 1.87–1.94 Å
F ×1 at 0.6890 0.5000 0.8989; neighbours 3 Fe at 1.97–2.16 Å
F ×1 at 0.3106 0.5000 0.4317; neighbours 3 Fe at 2.03–2.13 Å
F ×1 at 0.3021 0.5000 0.1009; neighbours 3 Fe at 2.01–2.14 Å
F ×1 at 0.1976 0.0000 0.9359; neighbours 3 Fe at 2.08–2.13 Å
F ×1 at 0.1968 0.0000 0.5960; neighbours 3 Fe at 2.04–2.13 Å
F ×1 at 0.2068 0.0000 0.2662; neighbours 3 Fe at 2.03–2.13 Å
Volume 32.3 Å³ per formula unit, formation energy -2.093 eV/atom

### LiCuTa2O6
Space group R3 (No. 146), 30 atoms in the conventional cell
Cell: a = 5.180 Å, c = 13.838 Å
Li ×3 at 0.0000 0.0000 0.7921; neighbours 6 O at 2.04–2.27 Å
Ta ×3 at 0.6667 0.3333 0.8385; neighbours 6 O at 1.93–2.05 Å
Ta ×3 at 0.3333 0.6667 0.6769; neighbours 6 O at 1.91–2.07 Å
Cu ×3 at 0.3333 0.6667 0.9217; neighbours 3 O at 2.04 Å
O ×9 at 0.3230 0.0533 0.9115; neighbours 2 Ta at 1.93–2.07 Å, 1 Cu at 2.04 Å, 1 Li at 2.27 Å
O ×9 at 0.3764 0.3733 0.7476; neighbours 2 Ta at 1.91–2.05 Å, 1 Li at 2.04 Å
Volume 107.2 Å³ per formula unit, formation energy -2.617 eV/atom
Same arrangement of atoms: MgCuTa2O6

### KZn4Sb3O12
Space group R3 (No. 146), 60 atoms in the conventional cell
Cell: a = 10.845 Å, c = 7.280 Å
K ×3 at 0.0000 0.0000 0.4885; neighbours 12 O at 2.69–3.26 Å
Zn ×9 at 0.3647 0.1172 0.6104; neighbours 4 O at 1.94–1.96 Å
Zn ×3 at 0.0000 0.0000 0.0120; neighbours 6 O at 2.07–2.15 Å
Sb ×9 at 0.2381 0.3485 0.6954; neighbours 6 O at 1.92–2.04 Å
O ×9 at 0.9431 0.1263 0.1625; neighbours 1 Sb at 1.92 Å, 2 Zn at 1.94–2.07 Å, 1 K at 2.96 Å
O ×9 at 0.2041 0.9319 0.5440; neighbours 1 Sb at 1.94 Å, 2 Zn at 1.95 Å, 1 K at 2.69 Å
O ×9 at 0.4891 0.8468 0.5254; neighbours 2 Sb at 1.98–2.01 Å, 1 Zn at 2.15 Å, 1 K at 3.26 Å
O ×9 at 0.7414 0.0573 0.5236; neighbours 1 Zn at 1.96 Å, 2 Sb at 2.01–2.04 Å, 1 K at 3.17 Å
Volume 247.2 Å³ per formula unit, formation energy -1.817 eV/atom


Ternary oxides from P2O5 and oxides of group 12 (±20 kJ/mol)

| element | reaction | energy per formula unit of product (kJ/mol) | change in volume (%) |
| --- | --- | --- | --- |
| Zn | 3 ZnO + P2O5 = Zn3P2O8 | -321 | 10.5 |
| Cd | 3 CdO + P2O5 = Cd3P2O8 | -412 | 7.5 |
| Hg | 3 HgO + P2O5 = Hg3P2O8 | -266 | -0.5 |


Solid-state reactions, energies at 0 K

Nb2O5 + 5 BaO -> Ba5Nb2O10   -4.79 ± 0.3 eV
3 Bi2O3 + 2 CrO3 -> Cr2Bi6O15   -2.85 ± 0.4 eV


Crystal structures (±5 kJ/mol per atom)

### Li4Co3Ti3O12
Space group P-1 (No. 2), 22 atoms in the conventional cell
Cell: a = 5.741 Å, b = 6.081 Å, c = 6.409 Å, α = 104.71 °, β = 100.60 °, γ = 91.03 °
Li ×1 at 0.5000 0.0000 0.0000; neighbours 6 O at 2.09–2.16 Å
Li ×1 at 0.0000 0.0000 0.0000; neighbours 6 O at 2.07–2.26 Å
Li ×2 at 0.2481 0.6567 0.6421; neighbours 4 O at 1.93–2.27 Å
Ti ×1 at 0.5000 0.5000 0.0000; neighbours 6 O at 1.96 Å
Ti ×2 at 0.8350 0.8188 0.3465; neighbours 6 O at 1.88–2.02 Å
Co ×1 at 0.0000 0.5000 0.0000; neighbours 6 O at 2.07–2.10 Å
Co ×2 at 0.3381 0.8364 0.3338; neighbours 6 O at 1.91–1.97 Å
O ×2 at 0.4061 0.9452 0.6469; neighbours 2 Co at 1.91–1.93 Å, 2 Li at 1.95–2.16 Å, 1 Ti at 2.01 Å
O ×2 at 0.9080 0.9551 0.6632; neighbours 1 Co at 1.91 Å, 2 Ti at 1.95–2.02 Å, 1 Li at 2.07 Å
O ×2 at 0.2709 0.7350 0.0110; neighbours 1 Ti at 1.96 Å, 2 Co at 1.96–2.07 Å, 3 Li at 2.09–2.27 Å
O ×2 at 0.7463 0.7404 0.0269; neighbours 2 Ti at 1.95–1.97 Å, 1 Co at 2.08 Å, 2 Li at 2.16–2.19 Å
O ×2 at 0.5754 0.6049 0.3215; neighbours 2 Ti at 1.92–1.96 Å, 1 Li at 1.94 Å, 1 Co at 1.97 Å
O ×2 at 0.0860 0.6257 0.3434; neighbours 1 Ti at 1.88 Å, 1 Li at 1.93 Å, 2 Co at 1.94–2.10 Å
Volume 212.2 Å³ per formula unit, formation energy -5005 kJ/mol

---

### Sr4MgCo2S2O6
Space group P-4m2 (No. 115), 15 atoms in the conventional cell
Cell: a = 3.842 Å, c = 15.999 Å
Sr ×2 at 0.5000 0.0000 0.1921; neighbours 4 O at 2.51 Å, 4 S at 3.11 Å
Sr ×2 at 0.5000 0.0000 0.4133; neighbours 9 O at 2.46–2.73 Å
Mg ×1 at 0.0000 0.0000 0.0000; neighbours 4 S at 2.47 Å
Co ×2 at 0.0000 0.5000 0.3151; neighbours 5 O at 1.89–1.95 Å
S ×2 at 0.0000 0.5000 0.0969; neighbours 2 Mg at 2.47 Å, 4 Sr at 3.11 Å
O ×2 at 0.5000 0.5000 0.2943; neighbours 2 Co at 1.95 Å, 4 Sr at 2.52–2.70 Å
O ×2 at 0.0000 0.0000 0.2932; neighbours 2 Co at 1.95 Å, 4 Sr at 2.51–2.72 Å
O ×2 at 0.0000 0.5000 0.4329; neighbours 1 Co at 1.89 Å, 5 Sr at 2.46–2.73 Å
Volume 236.2 Å³ per formula unit, formation energy -3236 kJ/mol

---

### Ca2H2SiO5
Space group Pbca (No. 61), 80 atoms in the conventional cell
Cell: a = 9.162 Å, b = 10.625 Å, c = 9.416 Å
Ca ×8 at 0.8306 0.4309 0.0160; neighbours 7 O at 2.26–2.90 Å
Ca ×8 at 0.9942 0.1119 0.1540; neighbours 6 O at 2.31–2.55 Å
Si ×8 at 0.7868 0.3407 0.3318; neighbours 4 O at 1.60–1.71 Å
H ×8 at 0.5601 0.3802 0.2609; neighbours 1 O at 1.00 Å
H ×8 at 0.6009 0.1760 0.0689; neighbours 1 O at 0.97 Å
O ×8 at 0.8621 0.4363 0.4445; neighbours 1 Si at 1.62 Å, 3 Ca at 2.36–2.46 Å
O ×8 at 0.6533 0.4282 0.2523; neighbours 1 H at 1.00 Å, 1 Si at 1.71 Å, 3 Ca at 2.55–2.90 Å
O ×8 at 0.8996 0.3084 0.2053; neighbours 1 Si at 1.61 Å, 2 Ca at 2.30–2.31 Å
O ×8 at 0.7062 0.2219 0.4014; neighbours 1 Si at 1.60 Å, 2 Ca at 2.26–2.33 Å
O ×8 at 0.5483 0.1041 0.1056; neighbours 1 H at 0.97 Å, 3 Ca at 2.31–2.33 Å
Volume 114.6 Å³ per formula unit, formation energy -2664 kJ/mol


Crystal structures (±0.03 eV per atom)

### PbGeO3
Space group Pm-3m (No. 221), 5 atoms in the conventional cell
Cell: a = 3.810 Å
Ge ×1 at 0.0000 0.0000 0.0000; neighbours 6 O at 1.91 Å
Pb ×1 at 0.5000 0.5000 0.5000; neighbours 12 O at 2.69 Å
O ×3 at 0.5000 0.0000 0.0000; neighbours 2 Ge at 1.91 Å, 4 Pb at 2.69 Å
Volume 55.3 Å³ per formula unit, formation energy -7.59 eV per formula unit
Same arrangement of atoms: CsMgO3, EuCrO3, ThTaN3, NaAsO3

### Na2YInP2SO12
Space group P1 (No. 1), 114 atoms in the conventional cell
Cell: a = 8.961 Å, b = 8.970 Å, c = 22.457 Å, α = 89.89 °, β = 89.93 °, γ = 60.09 °
Na: neighbours 6 to 8 O at 2.31–3.03 Å
Y: neighbours 6 O at 2.13–2.35 Å
In: neighbours 6 O at 2.04–2.30 Å
P: neighbours 4 O at 1.51–1.55 Å
S: neighbours 4 O at 1.45–1.48 Å
O: neighbours 0 to 1 S at 1.45–1.48 Å, 0 to 1 Y at 2.13–2.35 Å, 0 to 2 Na at 2.31–3.03 Å, 0 to 1 P at 1.51–1.55 Å, 0 to 1 In at 2.04–2.30 Å
Volume 260.8 Å³ per formula unit, formation energy -48.27 eV per formula unit

### MgB6O16
Space group P2_1 (No. 4), 92 atoms in the conventional cell
Cell: a = 10.704 Å, b = 9.376 Å, c = 10.786 Å, β = 99.88 °
Mg ×2 at 0.2702 0.0502 0.5136; neighbours 7 O at 1.99–2.42 Å
Mg ×2 at 0.7865 0.9079 0.8115; neighbours 5 O at 1.96–2.22 Å
B ×2 at 0.0922 0.8631 0.3052; neighbours 4 O at 1.40–1.53 Å
B ×2 at 0.4765 0.1514 0.7587; neighbours 4 O at 1.42–1.52 Å
B ×2 at 0.9750 0.0767 0.3788; neighbours 4 O at 1.41–1.52 Å
B ×2 at 0.5352 0.9223 0.6619; neighbours 4 O at 1.41–1.50 Å
B ×2 at 0.1298 0.0811 0.2202; neighbours 4 O at 1.43–1.50 Å
B ×2 at 0.3698 0.9409 0.8018; neighbours 4 O at 1.41–1.54 Å
B ×2 at 0.9331 0.8398 0.4349; neighbours 3 O at 1.34–1.41 Å
B ×2 at 0.6496 0.1293 0.6417; neighbours 3 O at 1.34–1.42 Å
B ×2 at 0.1370 0.8762 0.0982; neighbours 3 O at 1.34–1.43 Å
B ×2 at 0.3998 0.1257 0.9494; neighbours 3 O at 1.34–1.45 Å
B ×2 at 0.9975 0.2821 0.2643; neighbours 3 O at 1.32–1.45 Å
B ×2 at 0.4356 0.7165 0.7262; neighbours 3 O at 1.34–1.42 Å
O ×2 at 0.2217 0.9133 0.3732; neighbours 1 O at 1.50 Å, 1 B at 1.53 Å, 1 Mg at 1.99 Å
O ×2 at 0.3495 0.1538 0.6707; neighbours 1 O at 1.50 Å, 1 B at 1.52 Å, 1 Mg at 2.01 Å
O ×2 at 0.0824 0.1088 0.4875; neighbours 1 O at 1.46 Å, 1 B at 1.52 Å, 1 Mg at 2.06 Å
O ×2 at 0.4539 0.9748 0.5478; neighbours 1 B at 1.46 Å, 1 Mg at 2.06 Å
O ×2 at 0.2457 0.0549 0.3169; neighbours 1 B at 1.50 Å, 1 O at 1.50 Å, 1 Mg at 2.09 Å
O ×2 at 0.2785 0.0253 0.7032; neighbours 1 O at 1.50 Å, 1 B at 1.54 Å, 1 Mg at 2.04 Å
O ×2 at 0.8702 0.7548 0.5133; neighbours 1 B at 1.41 Å, 1 O at 1.46 Å, 1 Mg at 2.42 Å
O ×2 at 0.7175 0.1777 0.5546; neighbours 1 B at 1.36 Å
O ×2 at 0.1578 0.8076 0.9854; neighbours 1 B at 1.43 Å, 1 O at 1.47 Å
O ×2 at 0.3733 0.1830 0.0673; neighbours 1 B at 1.45 Å, 1 O at 1.47 Å
O ×2 at 0.9627 0.4308 0.2479; neighbours 1 O at 1.32 Å, 1 B at 1.45 Å
O ×2 at 0.4286 0.5656 0.7184; neighbours 1 O at 1.34 Å, 1 B at 1.42 Å
O ×2 at 0.8566 0.1527 0.0002; neighbours 2 O at 1.27–1.47 Å
O ×2 at 0.6946 0.8192 0.9597; neighbours 2 O at 1.28–1.47 Å, 1 Mg at 2.18 Å
O ×2 at 0.7791 0.8168 0.0590; neighbours 1 O at 1.28 Å
O ×2 at 0.7638 0.1008 0.9251; neighbours 1 O at 1.27 Å, 1 Mg at 2.22 Å
O ×2 at 0.6544 0.0114 0.2142; neighbours 1 O at 1.34 Å
O ×2 at 0.9565 0.0081 0.8028; neighbours 1 O at 1.32 Å, 1 Mg at 2.06 Å
O ×2 at 0.0295 0.0058 0.2728; neighbours 3 B at 1.48–1.52 Å
O ×2 at 0.4955 0.9908 0.7735; neighbours 3 B at 1.49–1.52 Å
O ×2 at 0.1099 0.7938 0.1917; neighbours 2 B at 1.34–1.43 Å
O ×2 at 0.4628 0.2075 0.8784; neighbours 2 B at 1.34–1.42 Å
O ×2 at 0.0267 0.7827 0.3826; neighbours 2 B at 1.34–1.40 Å
O ×2 at 0.5709 0.2106 0.6960; neighbours 2 B at 1.34–1.42 Å
O ×2 at 0.8959 0.9778 0.4263; neighbours 2 B at 1.35–1.41 Å
O ×2 at 0.6663 0.9813 0.6679; neighbours 2 B at 1.42–1.50 Å, 1 Mg at 1.96 Å
O ×2 at 0.9234 0.2086 0.3262; neighbours 2 B at 1.32–1.43 Å
O ×2 at 0.5310 0.7727 0.6704; neighbours 2 B at 1.38–1.41 Å
O ×2 at 0.1400 0.0208 0.1005; neighbours 2 B at 1.36–1.43 Å
O ×2 at 0.3594 0.9919 0.9245; neighbours 2 B at 1.34–1.43 Å
O ×2 at 0.1020 0.2376 0.2143; neighbours 2 B at 1.39–1.50 Å, 1 Mg at 2.04 Å
O ×2 at 0.3553 0.7927 0.7824; neighbours 2 B at 1.34–1.41 Å
Volume 266.6 Å³ per formula unit, formation energy -39.15 eV per formula unit


Ternary oxides from H2O and oxides of the 3d metals (±3 kcal/mol)

| element | reaction | energy per formula unit of product (kcal/mol) |
| --- | --- | --- |
| Sc | Sc2O3 + H2O -> 2 ScHO2 | -2 |
| Cr | Cr2O3 + H2O -> 2 CrHO2 | -2 |
| Fe | Fe2O3 + H2O -> 2 FeHO2 | -1 |


Crystal structures (±0.7 kcal/mol per atom)

### Li3Mn2O5
Space group P-1 (No. 2), 20 atoms in the conventional cell
Cell: a = 2.895 Å, b = 6.347 Å, c = 9.693 Å, α = 79.07 °, β = 87.29 °, γ = 76.95 °
Li ×1 at 0.0000 0.5000 0.0000
Li ×1 at 0.5000 0.5000 0.5000
Li ×2 at 0.8272 0.8827 0.3989
Li ×2 at 0.4456 0.6895 0.2122
Mn ×2 at 0.1285 0.3036 0.3094
Mn ×2 at 0.7245 0.0914 0.1051
O ×2 at 0.3432 0.7923 0.5669
O ×2 at 0.6064 0.3744 0.1675
O ×2 at 0.9849 0.5752 0.3451
O ×2 at 0.1270 0.1895 0.9571
O ×2 at 0.6956 0.9914 0.7498
Volume 85.2 Å³ per formula unit, formation energy -498 kcal/mol

---

### Zn2Nb4P6S3O36
Space group P3c1 (No. 158), 102 atoms in the conventional cell
Cell: a = 8.570 Å, c = 21.930 Å
Nb ×2 at 0.6667 0.3333 0.6415
Nb ×2 at 0.3333 0.6667 0.9771
Nb ×2 at 0.0000 0.0000 0.0190
Nb ×2 at 0.0000 0.0000 0.3060
Zn ×2 at 0.6667 0.3333 0.3658
Zn ×2 at 0.3333 0.6667 0.6920
P ×6 at 0.6122 0.6699 0.5865
P ×6 at 0.2850 0.9921 0.9135
S ×6 at 0.9529 0.3334 0.2530
O ×6 at 0.8450 0.3079 0.3056
O ×6 at 0.4694 0.3173 0.6961
O ×6 at 0.5516 0.7137 0.6435
O ×6 at 0.1281 0.6065 0.0331
O ×6 at 0.2014 0.0477 0.9649
O ×6 at 0.8003 0.9694 0.3554
O ×6 at 0.6386 0.1173 0.4066
O ×6 at 0.6546 0.5137 0.5954
O ×6 at 0.3764 0.4985 0.7524
O ×6 at 0.2513 0.8008 0.9292
O ×6 at 0.0411 0.8331 0.0653
O ×6 at 0.9839 0.1746 0.2490
Volume 697.5 Å³ per formula unit, formation energy -2715 kcal/mol


Ternary oxides from PtO2 and oxides of the lanthanides (±18 kJ/mol)

element: La, Nd, Sm, Eu, Tb, Dy, Ho, Er, Tm, Lu
reaction: La2O3 + 2 PtO2 = La2Pt2O7, Nd2O3 + 2 PtO2 = Nd2Pt2O7, Sm2O3 + 2 PtO2 = Sm2Pt2O7, Eu2O3 + 2 PtO2 = Eu2Pt2O7, Tb2O3 + 2 PtO2 = Tb2Pt2O7, Dy2O3 + 2 PtO2 = Dy2Pt2O7, Ho2O3 + 2 PtO2 = Ho2Pt2O7, Er2O3 + 2 PtO2 = Er2Pt2O7, Tm2O3 + 2 PtO2 = Tm2Pt2O7, Lu2O3 + 2 PtO2 = Lu2Pt2O7
reaction energy per formula unit formed (kJ/mol): -127, -165, -175, -159, -178, -182, -179, -178, -175, -154
change in volume (%): 0.0, -5.9, -5.6, -5.5, -5.0, -5.0, -4.9, -4.9, -4.8, -4.4


Ternary oxides from K2O and oxides of the pnictogens (±8 kJ/mol)

element  reaction               energy per formula unit of product (kJ/mol)  change in volume (%)
P        P2O5 + K2O = 2 KPO3    -303                                         10.2
As       As2O5 + K2O = 2 KAsO3  -233                                         6.2
Sb       Sb2O5 + K2O = 2 KSbO3  -219                                         1.8